Relaxed crystal structures (computed, machine-learned potential, ±5 kJ/mol per atom)

LuNiAl4
Space group Cmcm (No. 63), 24 atoms in the conventional cell
Cell: a = 4.005 Å, b = 15.144 Å, c = 6.569 Å
Lu ×4 at 0.0000 0.1202 0.7500; neighbours 13 Al at 2.94–3.36 Å, 4 Ni at 3.06–3.66 Å, 2 Lu at 4.00 Å
Al ×4 at 0.0000 0.5000 0.5000; neighbours 6 Al at 2.82–2.86 Å, 4 Lu at 3.17 Å
Al ×4 at 0.0000 0.0742 0.2500; neighbours 1 Ni at 2.31 Å, 8 Al at 2.82–2.94 Å, 3 Lu at 2.94–3.36 Å
Al ×8 at 0.5000 0.1873 0.4478; neighbours 3 Ni at 2.37–2.46 Å, 6 Al at 2.60–2.94 Å, 3 Lu at 3.00–3.19 Å
Ni ×4 at 0.5000 0.2731 0.7500; neighbours 7 Al at 2.31–2.46 Å, 4 Lu at 3.06–3.66 Å
Volume 99.6 Å³ per formula unit, formation energy -313 kJ/mol

Lu3AlO6
Space group R-3 (No. 148), 60 atoms in the conventional cell
Cell: a = 9.049 Å, c = 10.399 Å
Lu ×18 at 0.6015 0.7089 0.9639; neighbours 6 O at 2.16–2.27 Å
Al ×3 at 0.3333 0.6667 0.6667; neighbours 6 O at 1.96 Å
Al ×3 at 0.3333 0.6667 0.1667; neighbours 6 O at 1.92 Å
O ×18 at 0.8297 0.8024 0.0973; neighbours 1 Al at 1.96 Å, 3 Lu at 2.16–2.27 Å
O ×18 at 0.5155 0.6942 0.2776; neighbours 1 Al at 1.92 Å, 3 Lu at 2.20–2.22 Å
Volume 122.9 Å³ per formula unit, formation energy -3698 kJ/mol
Same arrangement of atoms: Ho3ScO6, Mg3TeO6, Gd3InO6, Li3FeF6

LuAlO3
Space group P6_3/mmc (No. 194), 10 atoms in the conventional cell
Cell: a = 3.370 Å, c = 11.397 Å
Lu ×2 at 0.0000 0.0000 0.5000; neighbours 8 O at 2.20–2.85 Å
Al ×2 at 0.6667 0.3333 0.7500; neighbours 5 O at 1.81–1.95 Å
O ×4 at 0.6667 0.3333 0.5908; neighbours 1 Al at 1.81 Å, 3 Lu at 2.20 Å
O ×2 at 0.0000 0.0000 0.7500; neighbours 3 Al at 1.95 Å, 2 Lu at 2.85 Å
Volume 56.1 Å³ per formula unit, formation energy -1776 kJ/mol
Same arrangement of atoms: EuGaO3, CoYO3, TmGaO3, TmAlO3

Lu4Al2O9
Space group P2_1/c (No. 14), 60 atoms in the conventional cell
Cell: a = 7.158 Å, b = 10.199 Å, c = 10.992 Å, β = 107.93 °
Lu ×4 at 0.0917 0.6333 0.9435; neighbours 7 O at 2.21–2.49 Å
Lu ×4 at 0.2250 0.4008 0.6979; neighbours 6 O at 2.15–2.31 Å
Lu ×4 at 0.2661 0.8821 0.7833; neighbours 7 O at 2.18–2.42 Å
Lu ×4 at 0.4145 0.1158 0.5885; neighbours 7 O at 2.20–2.76 Å
Al ×4 at 0.0485 0.1688 0.8774; neighbours 4 O at 1.73–1.76 Å
Al ×4 at 0.4125 0.6740 0.6118; neighbours 4 O at 1.73 Å
O ×4 at 0.0686 0.0012 0.8614; neighbours 1 Al at 1.73 Å, 2 Lu at 2.23–2.25 Å
O ×4 at 0.0241 0.2520 0.7331; neighbours 1 Al at 1.76 Å, 3 Lu at 2.20–2.42 Å
O ×4 at 0.1661 0.9995 0.6099; neighbours 4 Lu at 2.18–2.22 Å
O ×4 at 0.1803 0.7228 0.6155; neighbours 2 Al at 1.75 Å, 2 Lu at 2.32–2.39 Å
O ×4 at 0.3105 0.4945 0.8931; neighbours 4 Lu at 2.25–2.33 Å
O ×4 at 0.3849 0.7615 0.9599; neighbours 1 Al at 1.75 Å, 3 Lu at 2.23–2.43 Å
O ×4 at 0.1820 0.2643 0.5233; neighbours 1 Al at 1.73 Å, 3 Lu at 2.20–2.49 Å
O ×4 at 0.4645 0.2641 0.7531; neighbours 1 Al at 1.74 Å, 3 Lu at 2.15–2.41 Å
O ×4 at 0.5272 0.0154 0.8335; neighbours 1 Al at 1.73 Å, 3 Lu at 2.24–2.76 Å
Volume 190.9 Å³ per formula unit, formation energy -5492 kJ/mol